# Crystal structure (computed, machine-learned potential, ±1.2 kcal/mol per atom)

### MnPd2
Space group Pnma (No. 62), 12 atoms in the conventional cell
Cell: a = 5.420 Å, b = 4.031 Å, c = 8.061 Å
Mn ×4; neighbours 10 Pd at 2.65–2.81 Å, 4 Mn at 3.05–3.68 Å
Pd ×4; neighbours 5 Mn at 2.66–2.75 Å, 8 Pd at 2.75–3.44 Å
Pd ×4; neighbours 5 Mn at 2.65–2.81 Å, 8 Pd at 2.72–3.44 Å
Volume 44.0 Å³ per formula unit, formation energy −30 kcal/mol

---

# Crystal structures (±0.05 eV/atom)

### Mn11Pd21
Space group P4/mmm (No. 123), 32 atoms in the conventional cell
Cell: a = 8.032 Å, c = 7.291 Å
Mn ×2 at 0.0000 0.5000 0.5000; neighbours 8 Pd at 2.65–2.74 Å, 4 Mn at 2.84 Å
Mn ×4 at 0.2404 0.2404 0.0000; neighbours 11 Pd at 2.70–2.84 Å, 3 Mn at 2.95–3.65 Å
Mn ×4 at 0.2536 0.2536 0.5000; neighbours 10 Pd at 2.69–2.88 Å, 4 Mn at 2.84–3.65 Å
Mn ×1 at 0.5000 0.5000 0.0000; neighbours 8 Pd at 2.69 Å, 4 Mn at 2.95 Å
Pd ×1 at 0.0000 0.0000 0.0000; neighbours 4 Mn at 2.73 Å, 8 Pd at 2.77 Å
Pd ×1 at 0.0000 0.0000 0.5000; neighbours 8 Pd at 2.68 Å, 4 Mn at 2.88 Å
Pd ×8 at 0.0000 0.2528 0.2591; neighbours 5 Mn at 2.65–2.70 Å, 7 Pd at 2.68–2.87 Å
Pd ×2 at 0.0000 0.5000 0.0000; neighbours 8 Pd at 2.70–2.74 Å, 4 Mn at 2.84 Å
Pd ×8 at 0.2509 0.5000 0.2459; neighbours 6 Mn at 2.69–2.75 Å, 6 Pd at 2.70–2.83 Å
Pd ×1 at 0.5000 0.5000 0.5000; neighbours 8 Pd at 2.73 Å, 4 Mn at 2.80 Å
Volume 470.3 Å³ per formula unit, formation energy -0.418 eV/atom

### Mn3Pd5
Space group Cmmm (No. 65), 16 atoms in the conventional cell
Cell: a = 7.185 Å, b = 8.095 Å, c = 4.055 Å
Mn ×2 at 0.0000 0.0000 0.5000; neighbours 10 Pd at 2.60–3.59 Å, 4 Mn at 3.00 Å
Mn ×4 at 0.0000 0.7260 0.0000; neighbours 10 Pd at 2.69–2.75 Å, 5 Mn at 3.00–3.66 Å
Pd ×2 at 0.0000 0.5000 0.5000; neighbours 8 Pd at 2.71–2.82 Å, 6 Mn at 2.73–3.59 Å
Pd ×4 at 0.7500 0.2500 0.5000; neighbours 6 Pd at 2.71–2.87 Å, 6 Mn at 2.71 Å
Pd ×4 at 0.7263 0.5000 0.0000; neighbours 6 Mn at 2.60–2.75 Å, 7 Pd at 2.82–3.25 Å
Volume 117.9 Å³ per formula unit, formation energy -0.454 eV/atom

### Mn7Pd9
Space group I4/mmm (No. 139), 32 atoms in the conventional cell
Cell: a = 8.271 Å, c = 6.934 Å
Mn ×4 at 0.0000 0.5000 0.0000; neighbours 8 Pd at 2.62–2.75 Å, 6 Mn at 2.93–3.47 Å
Mn ×2 at 0.5000 0.5000 0.0000; neighbours 10 Pd at 2.64–3.47 Å, 4 Mn at 3.08 Å
Mn ×8 at 0.7364 0.7364 0.5000; neighbours 9 Pd at 2.68–2.77 Å, 5 Mn at 2.93–3.48 Å
Pd ×16 at 0.0000 0.2516 0.2647; neighbours 7 Mn at 2.62–2.75 Å, 6 Pd at 2.77–3.26 Å
Pd ×2 at 0.5000 0.5000 0.5000; neighbours 6 Mn at 2.77–3.47 Å, 8 Pd at 2.77 Å
Volume 237.2 Å³ per formula unit, formation energy -0.466 eV/atom

### Mn2PdPt
Space group Fm-3m (No. 225), 16 atoms in the conventional cell
Cell: a = 6.197 Å
Mn ×8 at 0.7500 0.2500 0.7500; neighbours 4 Pt at 2.68 Å, 4 Pd at 2.68 Å, 6 Mn at 3.10 Å
Pd ×4 at 0.0000 0.0000 0.5000; neighbours 8 Mn at 2.68 Å, 6 Pt at 3.10 Å
Pt ×4 at 0.0000 0.5000 0.5000; neighbours 8 Mn at 2.68 Å, 6 Pd at 3.10 Å
Volume 59.5 Å³ per formula unit, formation energy -0.532 eV/atom
Same arrangement of atoms: CrMn2Co, ZrNbTc2, ScTiRu2, YAu2Al

### MnPd2Sb
Space group Fm-3m (No. 225), 16 atoms in the conventional cell
Cell: a = 6.391 Å
Mn ×4 at 0.0000 0.0000 0.5000; neighbours 8 Pd at 2.77 Å, 6 Sb at 3.20 Å
Sb ×4 at 0.0000 0.0000 0.0000; neighbours 8 Pd at 2.77 Å, 6 Mn at 3.20 Å
Pd ×8 at 0.2500 0.7500 0.7500; neighbours 4 Mn at 2.77 Å, 4 Sb at 2.77 Å, 6 Pd at 3.20 Å
Volume 65.3 Å³ per formula unit, formation energy -0.514 eV/atom
Same arrangement of atoms: NbRu2Sn, LiZrAu2, Dy2IrAg, LiAg2In

### Mn2Pd4SnSb
Space group R-3m (No. 166), 24 atoms in the conventional cell
Cell: a = 4.502 Å, c = 22.061 Å
Mn ×6 at 0.0000 0.0000 0.7508; neighbours 8 Pd at 2.73–2.78 Å, 3 Sn at 3.17 Å, 3 Sb at 3.19 Å
Sn ×3 at 0.6667 0.3333 0.8333; neighbours 8 Pd at 2.75 Å, 6 Mn at 3.17 Å
Sb ×3 at 0.3333 0.6667 0.6667; neighbours 8 Pd at 2.76 Å, 6 Mn at 3.19 Å
Pd ×6 at 0.6667 0.3333 0.7087; neighbours 1 Sn at 2.75 Å, 3 Sb at 2.76 Å, 4 Mn at 2.76–2.78 Å, 6 Pd at 3.18 Å
Pd ×6 at 0.0000 0.0000 0.8747; neighbours 4 Mn at 2.73–2.75 Å, 3 Sn at 2.75 Å, 1 Sb at 2.77 Å, 6 Pd at 3.17 Å
Volume 129.1 Å³ per formula unit, formation energy -0.560 eV/atom
Same arrangement of atoms: Ti4CoNiIn2, Mn2Co4GaGe, CrFeCo4Al2, Mn2Fe4SiGe